Mixtures of solids and their lowest-energy products at 0 K (calculated)

3 EuO + 2 Nd ⟶ 3 Eu + Nd2O3   -18 ± 15 kJ/mol
Bi2S3 + 2 Al ⟶ 2 Bi + Al2S3   -494 ± 20 kJ/mol
2 K2S + OsS2 ⟶ Os + 4 KS   -5 ± 30 kJ/mol

---

EuO + CO2 = EuCO3
Formation energies (kcal/mol): EuO -142; CO2 -102; EuCO3 -291.
ΔE = 1×(-291) − 1×(-142) − 1×(-102) = -47 ± 1.9 kcal/mol

Ce2S3 + Tc: no products of lower energy found

3 CdO + 2 Er = 3 Cd + Er2O3
Formation energies (kcal/mol): CdO -61.4; Er 0.0; Cd 0.0; Er2O3 -454.0.
ΔE = 3×(0.0) + 1×(-454.0) − 3×(-61.4) − 2×(0.0) ≈ -270 ± 4 kcal/mol

UO3 + Pb = PbO + UO2
Formation energies (kcal/mol): UO3 -297; Pb 0; PbO -52; UO2 -261.
ΔE = 1×(-52) + 1×(-261) − 1×(-297) − 1×(0) = -16 ± 2 kcal/mol

GeSe2 + Bi2Se3: no products of lower energy found

CsF + EuF3: no products of lower energy found

6 NbCl5 + 7 Sn = 2 Nb3Cl8 + 7 SnCl2
Formation energies (kcal/mol): NbCl5 -193.5; Sn 0.0; Nb3Cl8 -385.7; SnCl2 -79.8.
ΔE = 2×(-385.7) + 7×(-79.8) − 6×(-193.5) − 7×(0.0) ≈ -169 ± 18 kcal/mol

BiBr3 + CoBr2: no products of lower energy found

---

Median bond lengths in relaxed crystals

bond	neighbours	average length, median (Å)	average length, middle 80% (Å)	crystals	example
Eu(II)–O	6	2.54	2.32–2.58	9	SrEu4O5
Eu(II)–O	8	2.63	2.52–2.74	7	Li2EuSiO4
Eu(II)–O	12	2.91	2.72–2.92	10	Eu2HfZrO6